# Crystal structure (computed, from a machine-learned potential, ±0.7 kcal/mol per atom)

### CoP2O7
Space group P2_1/c (No. 14), 40 atoms in the conventional cell
Cell: a = 6.924 Å, b = 8.187 Å, c = 9.079 Å, β = 114.32 °
Co ×4 at 0.2420 0.0928 0.6062; neighbours 6 O at 1.84–2.26 Å
P ×4 at 0.0819 0.7006 0.2674; neighbours 4 O at 1.49–1.57 Å
P ×4 at 0.5261 0.2428 0.9495; neighbours 4 O at 1.49–1.61 Å
O ×4 at 0.6997 0.1445 0.0984; neighbours 2 P at 1.57–1.61 Å
O ×4 at 0.1084 0.6308 0.6960; neighbours 1 P at 1.57 Å
O ×4 at 0.6256 0.3987 0.9317; neighbours 1 P at 1.49 Å, 1 Co at 1.93 Å
O ×4 at 0.9683 0.0695 0.3617; neighbours 1 P at 1.52 Å, 2 Co at 2.08–2.26 Å
O ×4 at 0.4708 0.1245 0.8105; neighbours 1 P at 1.51 Å, 1 Co at 1.90 Å
O ×4 at 0.3397 0.2356 0.4955; neighbours 1 P at 1.52 Å, 1 Co at 1.84 Å
O ×4 at 0.9289 0.7629 0.8398; neighbours 1 P at 1.49 Å, 1 Co at 2.01 Å
Volume 117.3 Å³ per formula unit, formation energy −416 kcal/mol